Relaxed crystal structure (calculated, from a machine-learned potential, ±0.03 eV per atom)

### ZnCuTa2O7
Space group Pc (No. 7), 66 atoms in the conventional cell
Cell: a = 9.587 Å, b = 8.137 Å, c = 10.936 Å, β = 100.11 °
Ta ×2 at 0.7951 0.7539 0.7054
Ta ×2 at 0.8721 0.2066 0.6327
Ta ×2 at 0.4801 0.7097 0.0214
Ta ×2 at 0.1329 0.2136 0.8720
Ta ×2 at 0.5234 0.6827 0.4728
Ta ×2 at 0.1914 0.2234 0.2978
Zn ×2 at 0.8657 0.5483 0.4230
Zn ×2 at 0.5254 0.0289 0.2527
Zn ×2 at 0.1441 0.5514 0.0855
Cu ×2 at 0.2258 0.1014 0.5806
Cu ×2 at 0.7731 0.9014 0.4254
Cu ×2 at 0.4471 0.6268 0.7350
O ×2 at 0.7587 0.3070 0.0224
O ×2 at 0.1130 0.2314 0.6973
O ×2 at 0.9949 0.2538 0.2582
O ×2 at 0.5710 0.1552 0.8679
O ×2 at 0.0692 0.6292 0.4733
O ×2 at 0.7452 0.0882 0.3163
O ×2 at 0.6772 0.7505 0.0826
O ×2 at 0.5662 0.2229 0.1413
O ×2 at 0.9354 0.6383 0.0307
O ×2 at 0.4254 0.1923 0.3516
O ×2 at 0.4605 0.5089 0.1013
O ×2 at 0.1437 0.9895 0.9080
O ×2 at 0.3271 0.2699 0.9220
O ×2 at 0.2170 0.0893 0.1711
O ×2 at 0.5432 0.5229 0.9002
O ×2 at 0.2386 0.5721 0.7336
O ×2 at 0.4383 0.1150 0.6182
O ×2 at 0.7750 0.4472 0.2694
O ×2 at 0.8715 0.0127 0.0882
O ×2 at 0.2483 0.3000 0.4829
O ×2 at 0.9035 0.2141 0.8096
Volume 140.0 Å³ per formula unit, formation energy -25.89 eV per formula unit